# Mixtures of solids and their lowest-energy products at 0 K (computed, machine-learned potential)

HfBr4 + TlBr3: no products of lower energy found

ReO2 + Ru: no products of lower energy found

* * *

2 SmI3 + Fe = FeI2 + 2 SmI2   -9 ± 17 kJ/mol
SiF4 + Sn: no products of lower energy found
Rb2Se + Pm = 2 Rb + PmSe   -59 ± 15 kJ/mol
2 CuTe + Ir = 2 Cu + IrTe2   -44 ± 18 kJ/mol
CdCl2 + 2 Li = Cd + 2 LiCl   -426 ± 10 kJ/mol
PbCl2 + SiCl4: no products of lower energy found
CsCl + RbCl: no products of lower energy found
HgCl2 + PCl5: no products of lower energy found
3 SnTe + 2 Tb = 3 Sn + Tb2Te3   -617 ± 30 kJ/mol
BeTe + Dy2Te3: no products of lower energy found

* * *

RhBr3 + TmBr3: no products of lower energy found

5 Sc2Te3 + Rb2Te -> 2 RbSc5Te8
Formation energies (eV): Sc2Te3 -7.156; Rb2Te -3.519; RbSc5Te8 -20.398.
ΔE = 2×(-20.398) − 5×(-7.156) − 1×(-3.519) ≈ -1.50 ± 0.8 eV

7 Ce2Te3 + 21 Pt -> 4 CePt5 + Ce10Te19 + PtTe2
Formation energies (eV): Ce2Te3 -8.829; Pt 0.000; CePt5 -4.262; Ce10Te19 -46.351; PtTe2 -1.181.
ΔE = 4×(-4.262) + 1×(-46.351) + 1×(-1.181) − 7×(-8.829) − 21×(0.000) ≈ -2.78 ± 1.5 eV

BaO + PuO2 -> BaPuO3
Formation energies (eV): BaO -5.73; PuO2 -10.82; BaPuO3 -17.11.
ΔE = 1×(-17.11) − 1×(-5.73) − 1×(-10.82) = -0.56 ± 0.08 eV

AgCl + W: no products of lower energy found

3 CoF2 + 2 V -> 3 Co + 2 VF3
Formation energies (eV): CoF2 -6.976; V 0.000; Co 0.000; VF3 -12.669.
ΔE = 3×(0.000) + 2×(-12.669) − 3×(-6.976) − 2×(0.000) ≈ -4.41 ± 0.2 eV

CeF4 + ThF4: no products of lower energy found

12 PCl5 + 15 Ti -> 7 P + 5 PCl3 + 15 TiCl3
Formation energies (eV): PCl5 -4.5333; Ti 0.0000; P 0.0000; PCl3 -3.3095; TiCl3 -7.4856.
ΔE = 7×(0.0000) + 5×(-3.3095) + 15×(-7.4856) − 12×(-4.5333) − 15×(0.0000) ≈ -74.43 ± 0.8 eV

MoO3 + 2 Cu -> Cu2O + MoO2
Formation energies (eV): MoO3 -7.80; Cu 0.00; Cu2O -1.83; MoO2 -6.09.
ΔE = 1×(-1.83) + 1×(-6.09) − 1×(-7.80) − 2×(0.00) = -0.12 ± 0.12 eV

3 FeCl2 + 2 Tm -> 3 Fe + 2 TmCl3
Formation energies (eV): FeCl2 -3.579; Tm 0.000; Fe 0.000; TmCl3 -10.394.
ΔE = 3×(0.000) + 2×(-10.394) − 3×(-3.579) − 2×(0.000) ≈ -10.05 ± 0.2 eV

* * *

Zr3N4 + LaN: no products of lower energy found

Eu2O3 + Np2O5: no products of lower energy found

3 CoI2 + 2 Pr = 3 Co + 2 PrI3
Formation energies (eV): CoI2 -0.9036; Pr 0.0000; Co 0.0000; PrI3 -6.1680.
ΔE = 3×(0.0000) + 2×(-6.1680) − 3×(-0.9036) − 2×(0.0000) ≈ -9.63 ± 0.2 eV

PdCl2 + Pb = Pd + PbCl2
Formation energies (eV): PdCl2 -1.87; Pb 0.00; Pd 0.00; PbCl2 -3.72.
ΔE = 1×(0.00) + 1×(-3.72) − 1×(-1.87) − 1×(0.00) = -1.85 ± 0.08 eV

PdBr2 + Ir: no products of lower energy found

9 PbCl2 + 14 In = 9 Pb + 2 In7Cl9
Formation energies (eV): PbCl2 -3.717; In 0.000; Pb 0.000; In7Cl9 -17.177.
ΔE = 9×(0.000) + 2×(-17.177) − 9×(-3.717) − 14×(0.000) ≈ -0.90 ± 0.8 eV

* * *

GaCl3 + GeCl4: no products of lower energy found
MgCl2 + CdCl2: no products of lower energy found
ZnS + OsS2: no products of lower energy found
PtI4 + FeI2: no products of lower energy found
Sb2Te3 + 6 Ag → 2 Sb + 3 Ag2Te   -43 ± 40 kJ/mol
CuTe + Ca → Cu + CaTe   -340 ± 11 kJ/mol
KCl + Mn: no products of lower energy found
3 RuS2 + 4 Ho → 3 Ru + 2 Ho2S3   -1702 ± 40 kJ/mol
2 AgBr + Cd → 2 Ag + CdBr2   -117 ± 10 kJ/mol
NdCl3 + Er: no products of lower energy found

* * *

RbF + WF6: no products of lower energy found

PdS + 5 Cu -> PdCu3 + Cu2S
Formation energies (kJ/mol): PdS -85.0; Cu 0.0; PdCu3 -48.4; Cu2S -80.4.
ΔE = 1×(-48.4) + 1×(-80.4) − 1×(-85.0) − 5×(0.0) ≈ -44 ± 20 kJ/mol

MnO2 + Nb2O5: no products of lower energy found